LuZ4Al8 in I4/mmm (No. 139): Z = Cr, Mn, Fe and Cu (calculated, from a machine-learned potential, ±0.05 eV/atom)

| compound | a (Å) | c (Å) | volume per formula unit (Å³) | formation energy from the elements (eV/atom) |
| --- | --- | --- | --- | --- |
| LuCr4Al8 | 8.869 | 5.069 | 199.4 | −0.215 |
| LuMn4Al8 | 8.751 | 5.174 | 198.1 | −0.328 |
| LuFe4Al8 | 8.655 | 5.003 | 187.4 | −0.386 |
| LuCu4Al8 | 8.730 | 5.098 | 194.3 | −0.290 |

---

LuQ2 in P6_3/mmc (No. 194): Q = Mn, Tc and Re

{"compound": "LuMn2", "a (Å)": "5.268", "c (Å)": "8.526", "energy of formation (eV/atom)": "-0.057"}
{"compound": "LuTc2", "a (Å)": "5.294", "c (Å)": "8.726", "energy of formation (eV/atom)": "-0.263"}
{"compound": "LuRe2", "a (Å)": "5.333", "c (Å)": "8.692", "energy of formation (eV/atom)": "-0.283"}

---

LuM2 in P6_3/mmc (No. 194): M = Fe, Ru and Os (±0.05 eV per atom)

{"compound": "LuFe2", "a (Å)": "5.098", "c (Å)": "8.304", "volume per formula unit (Å³)": "46.7", "formation energy from the elements (eV per formula unit)": "-0.31"}
{"compound": "LuRu2", "a (Å)": "5.196", "c (Å)": "8.680", "volume per formula unit (Å³)": "50.7", "formation energy from the elements (eV per formula unit)": "-1.02"}
{"compound": "LuOs2", "a (Å)": "5.243", "c (Å)": "8.657", "volume per formula unit (Å³)": "51.5", "formation energy from the elements (eV per formula unit)": "-1.05"}

---

LuScT2 in Fm-3m (No. 225): T = Co, Rh and Ir

compound  a (Å)  volume per formula unit (Å³)  T–Lu distance (Å)  energy of formation (eV per formula unit)
LuScCo2   6.399  65.5                          2.77               -1.21
LuScRh2   6.520  69.3                          2.82               -3.99
LuScIr2   6.526  69.5                          2.83               -3.80

---

Mg12Q in I4/mmm (No. 139): Q = La, Ce, Pr and Nd (±1.2 kcal/mol per atom)

| compound | a (Å) | c (Å) | volume per formula unit (Å³) | energy of formation (kcal/mol) |
| --- | --- | --- | --- | --- |
| Mg12La | 10.274 | 5.925 | 312.7 | -20 |
| Mg12Ce | 10.265 | 5.899 | 310.8 | -15 |
| Mg12Pr | 10.242 | 5.901 | 309.5 | -14 |
| Mg12Nd | 10.231 | 5.895 | 308.6 | -12 |

---

Mg14MSiO16 in Cm (No. 8): M = Ti, V, Fe, Ni and Zn (±0.03 eV per atom)

compound: Mg14TiSiO16, Mg14VSiO16, Mg14FeSiO16, Mg14NiSiO16, Mg14ZnSiO16
a (Å): 11.951, 11.910, 11.900, 11.870, 11.890
b (Å): 11.918, 11.878, 11.871, 11.840, 11.857
c (Å): 4.277, 4.273, 4.277, 4.264, 4.273
β (°): 90.0, 90.0, 90.0, 90.0, 90.0
M–O distance (Å): 2.14, 2.12, 2.11, 2.08, 2.09
formation energy (eV per formula unit): -92.64, -92.58, -91.23, -91.10, -92.01